# Rb2RInBr6 in Fm-3m (No. 225): R = Cu, Ag and Au (computed, from a machine-learned potential, ±3 kJ/mol per atom)

| compound | a (Å) | volume per formula unit (Å³) | R–Br distance (Å) | formation energy (kJ/mol) |
| --- | --- | --- | --- | --- |
| Rb2CuInBr6 | 10.589 | 296.8 | 2.64 | -1254 |
| Rb2AgInBr6 | 10.835 | 318.0 | 2.77 | -1260 |
| Rb2AuInBr6 | 10.830 | 317.6 | 2.76 | -1106 |

---

# Rb2AgInL6 in Fm-3m (No. 225): L = F, Cl and Br (±0.7 kcal/mol per atom)

| compound | a (Å) | L–In distance (Å) | energy of formation (kcal/mol) |
| --- | --- | --- | --- |
| Rb2AgInF6 | 8.865 | 2.05 | -596 |
| Rb2AgInCl6 | 10.310 | 2.49 | -376 |
| Rb2AgInBr6 | 10.835 | 2.64 | -301 |

---

# Rb2AgSbQ6 in Fm-3m (No. 225): Q = F, Cl and Br (±0.03 eV per atom)

compound    a (Å)   volume per formula unit (Å³)  Q–Sb distance (Å)  formation energy (eV per formula unit)
Rb2AgSbF6   9.098   188.2                         2.16               −23.37
Rb2AgSbCl6  10.527  291.7                         2.61               −14.43
Rb2AgSbBr6  11.029  335.4                         2.76               −11.57

---

# Rb2XScF6 in Fm-3m (No. 225): X = Li, Na and K (±0.03 eV/atom)

{"compound": "Rb2LiScF6", "a (Å)": "8.264", "X–F distance (Å)": "2.12", "energy of formation (eV/atom)": "-3.619"}
{"compound": "Rb2NaScF6", "a (Å)": "8.533", "X–F distance (Å)": "2.26", "energy of formation (eV/atom)": "-3.610"}
{"compound": "Rb2KScF6", "a (Å)": "8.973", "X–F distance (Å)": "2.48", "energy of formation (eV/atom)": "-3.572"}